# Polymorphs of MnFeH4NF6 (computed, from a machine-learned potential, ±8 kJ/mol)

a) Pbcn, 129.7 Å³ per formula unit, energy above the lowest 0.0 kJ/mol; a = 7.774 Å, b = 12.794 Å, c = 10.436 Å
   Mn: 6 F at 2.07–2.15 Å
   Fe: 6 F at 1.91–1.99 Å
   H: 1 N at 1.02 Å
   N: 4 H at 1.02 Å
   F: 1 Fe at 1.91–1.99 Å, 1 Mn at 2.07–2.15 Å

b) Pc, 135.7 Å³ per formula unit, energy above the lowest 115.1 kJ/mol; a = 8.150 Å, b = 10.586 Å, c = 14.896 Å, β = 122.4 °
   Mn: 6 F at 2.00–2.40 Å, 0 to 1 N at 2.33 Å
   Fe: 6 F at 1.87–2.23 Å
   H: 0 to 1 F at 1.00 Å, 0 to 1 N at 1.02–1.04 Å
   N: 2 to 4 H at 1.02–1.04 Å, 0 to 1 Mn at 2.33 Å
   F: 1 Fe at 1.87–2.23 Å, 1 Mn at 2.00–2.40 Å, 0 to 1 H at 1.00 Å

---

# Polymorphs of HNO3 (±0.8 kcal/mol)

1) P2_1, 52.6 Å³ per formula unit, energy above the lowest 0.0 kcal/mol; a = 6.140 Å, b = 8.489 Å, c = 16.135 Å, β = 90.0 °
   H: 1 O at 0.99 Å
   N: 3 O at 1.20–1.35 Å
   O: 1 N at 1.20–1.35 Å, 0 to 1 H at 0.99 Å
2) P2_1/c, 52.3 Å³ per formula unit, energy above the lowest 0.0 kcal/mol; a = 7.353 Å, b = 8.464 Å, c = 7.965 Å, β = 122.4 °
   H: 1 O at 0.99 Å
   N: 3 O at 1.21–1.35 Å
   O: 1 N at 1.21–1.35 Å, 0 to 1 H at 0.99 Å

---

# Polymorphs of H3NO (±7 meV/atom)

A) P2_12_12_1, 34.6 Å³ per formula unit, energy above the lowest 273 meV/atom
   H: 1 N at 1.03–1.05 Å
   N: 3 H at 1.03–1.05 Å, 1 O at 1.41 Å
   O: 1 N at 1.41 Å
B) P1, 49.4 Å³ per formula unit, energy above the lowest 0 meV/atom
   H: 0 to 1 O at 0.97 Å, 0 to 1 N at 1.03 Å, 0 to 1 H at 0.74 Å
   N: 0 to 1 H at 1.03 Å, 1 N at 1.10–1.24 Å
   O: 2 H at 0.97 Å
C) P1, 57.3 Å³ per formula unit, energy above the lowest 654 meV/atom
   H: 0 to 1 O at 0.97 Å, 0 to 1 N at 1.02 Å, 0 to 1 H at 0.74 Å
   N: 1 to 2 O at 1.15–1.44 Å, 0 to 2 H at 1.02 Å
   O: 1 to 2 N at 1.15–1.44 Å, 0 to 1 H at 0.97 Å

---

# Crystal structure (±1.2 kcal/mol per atom)

### FeH4PN2O4
Space group Pccn (No. 56), 48 atoms in the conventional cell
Cell: a = 6.275 Å, b = 7.633 Å, c = 8.623 Å
Fe ×4 at 0.5000 0.0000 0.0000; neighbours 4 O at 1.96–1.99 Å, 2 N at 2.17 Å
P ×4 at 0.2500 0.7500 0.2591; neighbours 4 O at 1.53 Å
H ×8 at 0.8180 0.8794 0.1880; neighbours 1 N at 1.02 Å
H ×8 at 0.8892 0.8642 0.0044; neighbours 1 N at 1.02 Å
N ×8 at 0.7663 0.8438 0.0800; neighbours 2 H at 1.02 Å, 1 N at 1.45 Å, 1 Fe at 2.17 Å
O ×8 at 0.4423 0.7021 0.3612; neighbours 1 P at 1.54 Å, 1 Fe at 1.99 Å
O ×8 at 0.3068 0.9090 0.1596; neighbours 1 P at 1.53 Å, 1 Fe at 1.96 Å
Volume 103.2 Å³ per formula unit, formation energy -334 kcal/mol

---

# Lowest-energy products of mixtures of solids, 0 K

NH3 + Li3N -> Li2HN + LiH2N   -136 ± 30 kJ/mol
8 Tl2Te + 4 Bi2Te3 -> Tl9BiTe6 + 7 TlBiTe2   -143 ± 120 kJ/mol
RhCl3 + MgCl2: no products of lower energy found
La2S3 + Bi: no products of lower energy found
AuBr3 + Ga -> Au + GaBr3   -334 ± 10 kJ/mol
8 Fe2O3 + 6 Ni -> FeNi3 + 3 NiFe5O8   -56 ± 80 kJ/mol
CrI3 + Ag -> AgI + CrI2   -4 ± 10 kJ/mol
LuCl3 + SiCl4: no products of lower energy found
TiTe2 + Sc2Te3: no products of lower energy found
MnCl2 + TaCl5: no products of lower energy found

---

NH3 + AcN: no products of lower energy found

As2O5 + 2 CuO → Cu2As2O7
Formation energies (kcal/mol): As2O5 −218.1; CuO −37.1; Cu2As2O7 −318.6.
ΔE = 1×(−318.6) − 1×(−218.1) − 2×(−37.1) ≈ −26 ± 4 kcal/mol

PrF3 + WF6: no products of lower energy found

Yb2Se3 + Ho2Se3: no products of lower energy found

---

# Polymorphs of FeH6PN2O4 (±2 kcal/mol)

1) Pnma, 120.6 Å³ per formula unit, energy above the lowest 0.7 kcal/mol; a = 10.136 Å, b = 6.349 Å, c = 7.498 Å
   Fe: 4 O at 1.96–2.01 Å, 2 N at 2.15 Å
   P: 4 O at 1.53 Å
   H: 1 N at 1.02 Å
   N: 3 H at 1.02 Å, 1 Fe at 2.15 Å
   O: 1 P at 1.53 Å, 1 Fe at 1.96–2.01 Å
2) P2_1/c, 120.1 Å³ per formula unit, energy above the lowest 0.0 kcal/mol; a = 6.347 Å, b = 10.061 Å, c = 9.583 Å, β = 128.3 °
   Fe: 4 O at 1.97–2.01 Å, 2 N at 2.15 Å
   P: 4 O at 1.53 Å
   H: 1 N at 1.02 Å
   N: 3 H at 1.02 Å, 1 Fe at 2.15 Å
   O: 1 P at 1.53 Å, 1 Fe at 1.97–2.01 Å

---

# Polymorphs of H3NSO3 (±1.2 kcal/mol)

A) Pbca, 72.8 Å³ per formula unit, energy above the lowest 0.0 kcal/mol
   H: 1 N at 1.03 Å
   H: 1 N at 1.03 Å
   H: 1 N at 1.03 Å
   S: 3 O at 1.43 Å, 1 N at 1.76 Å
   N: 3 H at 1.03 Å, 1 S at 1.76 Å
   O: 1 S at 1.44 Å
   O: 1 S at 1.43 Å
   O: 1 S at 1.44 Å

B) Pbca, 74.7 Å³ per formula unit, energy above the lowest 12.5 kcal/mol
   H: 1 O at 1.02 Å
   H: 1 N at 1.02 Å
   H: 1 N at 1.02 Å
   S: 3 O at 1.42–1.53 Å, 1 N at 1.65 Å
   N: 2 H at 1.02 Å, 1 S at 1.65 Å
   O: 1 H at 1.02 Å, 1 S at 1.53 Å
   O: 1 S at 1.43 Å
   O: 1 S at 1.42 Å